Crystal structures of CeIrAl (calculated, ±7 meV/atom)

A) P6_3/mmc, 62.5 Å³ per formula unit, relative energy 137 meV/atom; a = 4.378 Å, c = 7.530 Å
   Ce (0.000, 0.000, 0.000): 6 Al at 3.15 Å, 6 Ir at 3.15 Å, 8 Ce at 3.76–4.38 Å
   Al (0.667, 0.333, 0.250): 3 Ir at 2.53 Å, 6 Ce at 3.15 Å
   Ir (0.667, 0.333, 0.750): 3 Al at 2.53 Å, 6 Ce at 3.15 Å
B) Pnma, 59.2 Å³ per formula unit, relative energy 0 meV/atom; a = 6.927 Å, b = 4.303 Å, c = 7.940 Å
   Ce (0.466, 0.250, 0.682): 6 Ir at 2.87–3.91 Å, 6 Al at 3.10–3.37 Å, 6 Ce at 3.63–4.30 Å
   Al (0.363, 0.250, 0.062): 4 Ir at 2.60–2.71 Å, 6 Ce at 3.10–3.37 Å
   Ir (0.233, 0.250, 0.383): 4 Al at 2.60–2.71 Å, 6 Ce at 2.87–3.91 Å


Relaxed crystal structures (±0.05 eV/atom)

CeIrP
Space group I4_1md (No. 109), 12 atoms in the conventional cell
Cell: a = 4.057 Å, c = 14.199 Å
Ce ×4 at 0.5000 0.5000 0.2497
P ×4 at 0.0000 0.0000 0.1697
Ir ×4 at 0.5000 0.0000 0.0861
Volume 58.4 Å³ per formula unit, formation energy -1.268 eV/atom

LiGdS2O8
Space group P-4n2 (No. 118), 24 atoms in the conventional cell
Cell: a = 7.508 Å, c = 5.947 Å
Li ×2 at 0.5000 0.0000 0.7500
Gd ×2 at 0.5000 0.0000 0.2500
S ×4 at 0.7218 0.7782 0.7500
O ×8 at 0.6807 0.9103 0.9303
O ×8 at 0.7046 0.5968 0.8368
Volume 167.6 Å³ per formula unit, formation energy -2.177 eV/atom

Ho3InN
Space group Pm-3m (No. 221), 5 atoms in the conventional cell
Cell: a = 4.745 Å
Ho ×3 at 0.0000 0.0000 0.5000
In ×1 at 0.5000 0.5000 0.5000
N ×1 at 0.0000 0.0000 0.0000
Volume 106.8 Å³ per formula unit, formation energy -1.121 eV/atom


Crystal structures of CeIr3 (±0.6 kcal/mol)

1) R-3m, 70.3 Å³ per formula unit, relative energy 0.4 kcal/mol; a = 5.286 Å, c = 26.159 Å
   Ce (0.000, 0.000, 0.000): 18 Ir at 3.05–3.41 Å, 2 Ce at 3.64 Å
   Ce (0.333, 0.667, 0.806): 12 Ir at 3.03–3.30 Å, 4 Ce at 3.38–3.64 Å
   Ir (0.667, 0.333, 0.833): 6 Ir at 2.68 Å, 6 Ce at 3.14 Å
   Ir (0.333, 0.667, 1.000): 9 Ir at 2.64–3.05 Å, 3 Ce at 3.05 Å
   Ir (0.834, 0.166, 0.749): 7 Ir at 2.63–2.68 Å, 5 Ce at 3.03–3.41 Å

2) P6_3/mmc, 70.3 Å³ per formula unit, relative energy 0.0 kcal/mol; a = 5.286 Å, c = 17.431 Å
   Ce (0.667, 0.333, 0.458): 12 Ir at 3.03–3.30 Å, 4 Ce at 3.38–3.63 Å
   Ce (0.667, 0.333, 0.250): 18 Ir at 3.05–3.41 Å, 2 Ce at 3.63 Å
   Ir (0.833, 0.665, 0.874): 7 Ir at 2.63–2.68 Å, 5 Ce at 3.03–3.41 Å
   Ir (0.667, 0.333, 0.750): 9 Ir at 2.64–3.05 Å, 3 Ce at 3.05 Å
   Ir (0.000, 0.000, 0.750): 9 Ir at 2.65–3.05 Å, 3 Ce at 3.05 Å
   Ir (0.000, 0.000, 0.000): 6 Ir at 2.68 Å, 6 Ce at 3.14 Å


Mixtures of solids and their lowest-energy products at 0 K

IrCl3 + CCl4: no products of lower energy found

3 CuTe + 2 Sc ⟶ 3 Cu + Sc2Te3
Formation energies (kJ/mol): CuTe -25; Sc 0; Cu 0; Sc2Te3 -690.
ΔE = 3×(0) + 1×(-690) − 3×(-25) − 2×(0) = -615 ± 30 kJ/mol


IrCl3 + ReCl4: no products of lower energy found
4 CuSe + 2 Pu = 2 Cu + Cu2Se + Pu2Se3   -202 ± 9 kcal/mol
Mg3N2 + Zn3N2: no products of lower energy found
BN + Zr3N4: no products of lower energy found
MnBr2 + Sn: no products of lower energy found
BeSe + HgSe: no products of lower energy found


IrCl3 + CuCl2: no products of lower energy found
3 MoTe2 + 18 Tl2Te -> 7 Tl5Te3 + Mo3TlTe3   -0.06 ± 1.2 eV
3 NbCl5 + 5 Gd -> 3 Nb + 5 GdCl3   -27.46 ± 0.5 eV
FeS + ThS2: no products of lower energy found
Cs2S + EuS: no products of lower energy found
9 ZrTe2 + 12 Sc -> 12 ScTe + 2 Zr2Te + Zr5Te4   -17.90 ± 1.5 eV
Ir2S3 + 2 Pu -> 2 Ir + Pu2S3   -8.61 ± 0.6 eV
Cr2Se3 + Tm2Se3: no products of lower energy found